Relaxed crystal structures (calculated, from a machine-learned potential, ±0.05 eV per atom)

### Nd2Co3
Space group Cmce (No. 64), 20 atoms in the conventional cell
Cell: a = 5.272 Å, b = 9.688 Å, c = 7.266 Å
Nd ×8; neighbours 10 Co at 2.93–3.36 Å, 7 Nd at 3.40–4.03 Å
Co ×4; neighbours 4 Co at 2.39 Å, 8 Nd at 3.14–3.36 Å
Co ×8; neighbours 4 Co at 2.39–2.64 Å, 6 Nd at 2.93–3.02 Å
Volume 92.8 Å³ per formula unit, formation energy -0.55 eV per formula unit

---

### NdCo3
Space group R-3m (No. 166), 36 atoms in the conventional cell
Cell: a = 5.044 Å, c = 24.667 Å
Nd ×6; neighbours 12 Co at 2.93–3.14 Å, 4 Nd at 3.18–3.47 Å
Nd ×3; neighbours 18 Co at 2.91–3.20 Å, 2 Nd at 3.47 Å
Co ×18; neighbours 7 Co at 2.44–2.58 Å, 5 Nd at 2.93–3.20 Å
Co ×6; neighbours 9 Co at 2.44–2.91 Å, 3 Nd at 2.91 Å
Co ×3; neighbours 6 Co at 2.58 Å, 6 Nd at 2.98 Å
Volume 60.4 Å³ per formula unit, formation energy -0.38 eV per formula unit
Same arrangement of atoms: CaNi3, TbCo3, HoFe3, PuNi3

---

### Nd2Co
Space group C2/c (No. 15), 12 atoms in the conventional cell
Cell: a = 9.229 Å, b = 6.902 Å, c = 6.192 Å, β = 131.56 °
Nd ×8; neighbours 4 Co at 2.95–2.97 Å, 11 Nd at 3.36–4.02 Å
Co ×4; neighbours 8 Nd at 2.95–2.97 Å, 2 Co at 3.10 Å
Volume 73.8 Å³ per formula unit, formation energy -0.14 eV per formula unit

---

### Nd7Co3
Space group P6_3mc (No. 186), 20 atoms in the conventional cell
Cell: a = 9.755 Å, c = 6.220 Å
Nd ×2; neighbours 3 Co at 2.81 Å, 12 Nd at 3.50–3.94 Å
Nd ×6; neighbours 4 Co at 2.79–3.48 Å, 11 Nd at 3.39–3.94 Å
Nd ×6; neighbours 4 Co at 2.82–3.61 Å, 11 Nd at 3.61–3.79 Å
Co ×6; neighbours 9 Nd at 2.79–3.61 Å
Volume 256.3 Å³ per formula unit, formation energy -0.94 eV per formula unit
Same arrangement of atoms: La7Ni3, Pr7Ni3, Th7Ni3, Ce7Rh3

---

### CoNiNd2O6
Space group P2_1/c (No. 14), 20 atoms in the conventional cell
Cell: a = 5.323 Å, b = 5.457 Å, c = 9.240 Å, β = 125.20 °
Nd ×4; neighbours 10 O at 2.32–3.15 Å
Co ×2; neighbours 6 O at 1.89–1.91 Å
Ni ×2; neighbours 6 O at 1.99–2.02 Å
O ×4; neighbours 1 Co at 1.91 Å, 1 Ni at 2.02 Å, 3 Nd at 2.35–2.62 Å
O ×4; neighbours 1 Co at 1.90 Å, 1 Ni at 2.02 Å, 3 Nd at 2.34–2.63 Å
O ×4; neighbours 1 Co at 1.89 Å, 1 Ni at 1.99 Å, 4 Nd at 2.32–3.15 Å
Volume 109.7 Å³ per formula unit, formation energy -25.33 eV per formula unit

---

### CoNdO3
Space group Pm-3m (No. 221), 5 atoms in the conventional cell
Cell: a = 3.732 Å
Nd ×1; neighbours 12 O at 2.64 Å
Co ×1; neighbours 6 O at 1.87 Å
O ×3; neighbours 2 Co at 1.87 Å, 4 Nd at 2.64 Å
Volume 52.0 Å³ per formula unit, formation energy -12.35 eV per formula unit
Same arrangement of atoms: Fe3SbN, CsScBr3, CuGdO3, CsBiO3

* * *

Relaxed crystal structures (±0.03 eV/atom)

### CoNd2O4
Space group I4/mmm (No. 139), 14 atoms in the conventional cell
Cell: a = 3.762 Å, c = 12.362 Å
Nd ×4 at 0.0000 0.0000 0.3629; neighbours 9 O at 2.26–2.71 Å
Co ×2 at 0.0000 0.0000 0.0000; neighbours 6 O at 1.88–2.23 Å
O ×4 at 0.0000 0.0000 0.1805; neighbours 1 Co at 2.23 Å, 5 Nd at 2.26–2.71 Å
O ×4 at 0.5000 0.0000 0.5000; neighbours 2 Co at 1.88 Å, 4 Nd at 2.53 Å
Volume 87.5 Å³ per formula unit, formation energy -2.951 eV/atom
Same arrangement of atoms: Ca2TiO4, Eu2VO4, Ba2ZrS4, Ca2MnO4

---

### CoNdO3
Space group Pnma (No. 62), 20 atoms in the conventional cell
Cell: a = 5.340 Å, b = 7.502 Å, c = 5.300 Å
Nd ×4 at 0.4548 0.7500 0.5084; neighbours 12 O at 2.31–3.24 Å
Co ×4 at 0.5000 0.5000 0.0000; neighbours 6 O at 1.92 Å
O ×8 at 0.7907 0.4597 0.2084; neighbours 2 Co at 1.93 Å, 4 Nd at 2.33–3.24 Å
O ×4 at 0.9883 0.2500 0.5765; neighbours 2 Co at 1.92 Å, 4 Nd at 2.31–3.03 Å
Volume 53.1 Å³ per formula unit, formation energy -2.571 eV/atom